Isostructural Rb2LiTaA6, A = Cl, Br and I, Fm-3m (No. 225) (calculated, machine-learned potential, ±0.7 kcal/mol per atom)

compound,a (Å),volume per formula unit (Å³),formation energy (kcal/mol)
Rb2LiTaCl6,9.976,248.2,-430
Rb2LiTaBr6,10.572,295.4,-342
Rb2LiTaI6,11.440,374.3,-245


Isostructural Rb2NaRF6, R = V, Cr, Co and Cu, Fm-3m (No. 225)

compound,a (Å),R–F distance (Å),formation energy from the elements (kcal/mol)
Rb2NaVF6,8.397,1.94,-737
Rb2NaCrF6,8.351,1.91,-723
Rb2NaCoF6,8.241,1.85,-634
Rb2NaCuF6,8.296,1.88,-580